# Polymorphs of Rb2MgCu4V2S8 (computed, from a machine-learned potential, ±7 meV/atom)

1) P1, 385.5 Å³ per formula unit, relative energy 33 meV/atom; a = 5.500 Å, b = 7.787 Å, c = 9.357 Å, α = 91.1 °, β = 105.7 °, γ = 91.7 °
   Rb: 9 to 10 S at 3.26–4.15 Å
   Mg: 4 S at 2.35–2.72 Å
   V: 4 S at 2.13–2.37 Å, 0 to 1 Cu at 2.63 Å
   Cu: 3 to 4 S at 2.19–2.50 Å, 0 to 1 V at 2.63 Å
   S: 1 V at 2.13–2.37 Å, 1 to 3 Cu at 2.19–2.50 Å, 1 to 4 Rb at 3.26–4.15 Å, 0 to 1 Mg at 2.35–2.72 Å
2) P1, 377.2 Å³ per formula unit, relative energy 0 meV/atom; a = 5.503 Å, b = 7.387 Å, c = 9.656 Å, α = 87.7 °, β = 74.4 °, γ = 86.1 °
   Rb: 9 to 10 S at 3.34–4.15 Å
   Mg: 4 S at 2.46–2.57 Å
   V: 4 S at 2.16–2.32 Å
   Cu: 4 S at 2.24–2.41 Å
   S: 1 V at 2.16–2.32 Å, 1 to 3 Cu at 2.24–2.41 Å, 0 to 1 Mg at 2.46–2.57 Å, 1 to 4 Rb at 3.34–4.15 Å


# Polymorphs of Rb2VO2F4 (±6 kJ/mol)

1) Cmcm, 153.0 Å³ per formula unit, relative energy 0.0 kJ/mol
   Rb: 4 O at 2.95–3.21 Å, 8 F at 2.96–3.05 Å
   V: 2 O at 1.61–2.03 Å, 4 F at 1.83–1.86 Å
   O: 1 V at 1.61 Å, 4 Rb at 3.21 Å
   O: 1 V at 2.03 Å, 4 Rb at 2.95 Å
   F: 1 V at 1.86 Å, 4 Rb at 2.96–2.98 Å
   F: 1 V at 1.83 Å, 4 Rb at 3.03–3.05 Å
2) Cmcm, 155.0 Å³ per formula unit, relative energy 4.1 kJ/mol
   Rb: 8 F at 2.90–3.22 Å, 4 O at 2.96–3.18 Å
   V: 2 O at 1.62–2.02 Å, 4 F at 1.83–1.86 Å
   O: 1 V at 1.62 Å, 4 Rb at 3.18 Å
   O: 1 V at 2.02 Å, 4 Rb at 2.96 Å
   F: 1 V at 1.83 Å, 4 Rb at 2.95–3.22 Å
   F: 1 V at 1.86 Å, 4 Rb at 2.90–3.03 Å


# Polymorphs of Rb2V3O8 (±8 kJ/mol)

a) P4bm, 216.9 Å³ per formula unit, relative energy 0.0 kJ/mol; a = 8.913 Å, c = 5.460 Å
   Rb (0.669, 0.169, 1.000): 10 O at 2.83–3.56 Å
   V (0.866, 0.366, 0.528): 4 O at 1.63–1.81 Å
   V (0.000, 0.000, 0.533): 5 O at 1.60–1.96 Å
   O (0.000, 0.000, 0.240): 1 V at 1.60 Å, 4 Rb at 3.56 Å
   O (0.307, 0.585, 0.638): 2 V at 1.71–1.96 Å, 2 Rb at 2.96–3.25 Å
   O (0.000, 0.500, 0.647): 2 V at 1.81 Å, 2 Rb at 2.87 Å
   O (0.129, 0.629, 0.228): 1 V at 1.63 Å, 3 Rb at 2.83–2.96 Å

b) P4bm, 219.6 Å³ per formula unit, relative energy 19.0 kJ/mol; a = 8.924 Å, c = 5.515 Å
   Rb (0.166, 0.666, 0.008): 10 O at 2.83–3.33 Å
   V (0.366, 0.866, 0.529): 4 O at 1.64–1.81 Å
   V (0.500, 0.500, 0.723): 5 O at 1.61–1.94 Å
   O (0.500, 0.500, 0.014): 1 V at 1.61 Å, 4 Rb at 3.33 Å
   O (0.805, 0.084, 0.641): 2 V at 1.71–1.94 Å, 2 Rb at 3.02–3.26 Å
   O (0.500, 0.000, 0.643): 2 V at 1.81 Å, 2 Rb at 2.91 Å
   O (0.632, 0.132, 0.232): 1 V at 1.64 Å, 3 Rb at 2.83–2.95 Å


# Polymorphs of RbVOF3 (±0.9 kcal/mol)

a) Pbam, 94.9 Å³ per formula unit, relative energy 0.0 kcal/mol
   Rb: 8 F at 2.83–3.64 Å, 2 O at 2.97 Å
   V: 1 O at 1.60 Å, 5 F at 1.90–2.18 Å
   O: 1 V at 1.60 Å, 2 Rb at 2.97 Å
   F: 2 V at 1.95–2.18 Å, 2 Rb at 2.83 Å
   F: 1 V at 1.90 Å, 4 Rb at 2.88–3.02 Å
   F: 2 V at 1.96 Å, 2 Rb at 3.01–3.64 Å
b) Pbam, 94.2 Å³ per formula unit, relative energy 0.0 kcal/mol
   Rb: 8 F at 2.80–3.63 Å, 2 O at 2.93 Å
   V: 1 O at 1.60 Å, 5 F at 1.89–2.15 Å
   O: 1 V at 1.60 Å, 2 Rb at 2.93 Å
   F: 1 V at 1.89 Å, 4 Rb at 2.87–3.16 Å
   F: 2 V at 1.96 Å, 2 Rb at 3.08–3.63 Å
   F: 2 V at 1.96–2.15 Å, 2 Rb at 2.80 Å